## Crystal structure (calculated, machine-learned potential, ±0.03 eV/atom)

TlHg6Se4Br5
Space group I4/m (No. 87), 64 atoms in the conventional cell
Cell: a = 14.447 Å, c = 8.635 Å
Tl ×4 at 0.5000 0.0000 0.7500
Hg ×16 at 0.8238 0.9610 0.2625
Hg ×8 at 0.3613 0.2560 0.5000
Se ×16 at 0.3681 0.2942 0.7841
Br ×2 at 0.5000 0.5000 0.0000
Br ×2 at 0.0000 0.0000 0.0000
Br ×8 at 0.3336 0.0649 0.5000
Br ×8 at 0.6860 0.9347 0.0000
Volume 450.6 Å³ per formula unit, formation energy -0.507 eV/atom

---

## Crystal structures (±0.7 kcal/mol per atom)

### HoBrO
Space group P4/nmm (No. 129), 6 atoms in the conventional cell, origin choice 2
Cell: a = 3.808 Å, c = 8.221 Å
Ho ×2 at 0.7500 0.7500 0.1378; neighbours 4 O at 2.22 Å, 5 Br at 3.13–3.87 Å
Br ×2 at 0.7500 0.7500 0.6676; neighbours 5 Ho at 3.13–3.87 Å
O ×2 at 0.7500 0.2500 0.0000; neighbours 4 Ho at 2.22 Å
Volume 59.6 Å³ per formula unit, formation energy -225 kcal/mol

---

### HoBrO
Space group R-3m (No. 166), 18 atoms in the conventional cell
Cell: a = 3.802 Å, c = 29.492 Å
Ho ×6 at 0.3333 0.6667 0.7854; neighbours 4 O at 2.26 Å, 3 Br at 2.90 Å
Br ×6 at 0.6667 0.3333 0.7210; neighbours 3 Ho at 2.90 Å
O ×6 at 0.0000 0.0000 0.8046; neighbours 4 Ho at 2.26 Å
Volume 61.5 Å³ per formula unit, formation energy -224 kcal/mol

---

### HoBr3O18
Space group P1 (No. 1), 44 atoms in the conventional cell
Cell: a = 6.940 Å, b = 10.453 Å, c = 11.324 Å, α = 69.43 °, β = 89.09 °, γ = 87.19 °
Ho ×1 at 0.7215 0.5521 0.9114; neighbours 9 O at 2.21–3.17 Å
Ho ×1 at 0.2258 0.4476 0.0954; neighbours 9 O at 2.22–3.18 Å
Br ×1 at 0.3681 0.8069 0.9265; neighbours 3 O at 1.61–1.68 Å
Br ×1 at 0.8799 0.6767 0.1616; neighbours 3 O at 1.61–1.68 Å
Br ×1 at 0.9242 0.1963 0.0673; neighbours 3 O at 1.61–1.68 Å
Br ×1 at 0.4066 0.3270 0.8447; neighbours 3 O at 1.61–1.68 Å
Br ×1 at 0.4309 0.9825 0.1464; neighbours 1 O at 1.72 Å
Br ×1 at 0.8505 0.0068 0.8424; neighbours 1 O at 1.72 Å
O ×1 at 0.5570 0.7852 0.4484; neighbours 2 O at 1.27 Å
O ×1 at 0.0877 0.2156 0.5641; neighbours 2 O at 1.26 Å
O ×1 at 0.8911 0.7492 0.7168; neighbours 1 O at 1.27 Å, 1 Ho at 2.73 Å
O ×1 at 0.3982 0.4394 0.3118; neighbours 1 O at 1.26 Å, 1 Ho at 2.72 Å
O ×1 at 0.4140 0.2452 0.2875; neighbours 1 O at 1.27 Å, 1 Ho at 2.74 Å
O ×1 at 0.8961 0.5540 0.6946; neighbours 1 O at 1.27 Å, 1 Ho at 2.72 Å
O ×1 at 0.4982 0.7321 0.8422; neighbours 1 Br at 1.66 Å, 1 Ho at 2.30 Å
O ×1 at 0.9933 0.5229 0.2056; neighbours 1 Br at 1.67 Å, 1 Ho at 2.30 Å
O ×1 at 0.0122 0.2744 0.1586; neighbours 1 Br at 1.66 Å, 1 Ho at 2.30 Å
O ×1 at 0.4955 0.4819 0.8043; neighbours 1 Br at 1.67 Å, 1 Ho at 2.30 Å
O ×1 at 0.1057 0.0107 0.3971; neighbours 1 O at 1.21 Å
O ×1 at 0.6731 0.4352 0.5231; neighbours 1 O at 1.21 Å
O ×1 at 0.5962 0.9886 0.5830; neighbours 1 O at 1.21 Å
O ×1 at 0.1710 0.5826 0.4684; neighbours 1 O at 1.21 Å
O ×1 at 0.2674 0.6764 0.0387; neighbours 1 Br at 1.68 Å, 1 Ho at 2.28 Å
O ×1 at 0.7755 0.6921 0.0243; neighbours 1 Br at 1.68 Å, 1 Ho at 2.30 Å
O ×1 at 0.7939 0.3210 0.9589; neighbours 1 Br at 1.68 Å, 1 Ho at 2.31 Å
O ×1 at 0.3098 0.3036 0.9876; neighbours 1 Br at 1.68 Å, 1 Ho at 2.30 Å
O ×1 at 0.9530 0.6749 0.6554; neighbours 2 O at 1.27 Å, 1 Ho at 3.17 Å
O ×1 at 0.0456 0.5384 0.9234; neighbours 2 Ho at 2.22–2.25 Å
O ×1 at 0.5494 0.4566 0.0836; neighbours 2 Ho at 2.21–2.25 Å
O ×1 at 0.4686 0.3179 0.3487; neighbours 2 O at 1.26 Å, 1 Ho at 3.18 Å
O ×1 at 0.7204 0.8354 0.4173; neighbours 1 O at 1.27 Å
O ×1 at 0.6901 0.3363 0.6186; neighbours 1 O at 1.21 Å
O ×1 at 0.1639 0.9223 0.4925; neighbours 1 O at 1.21 Å
O ×1 at 0.0505 0.2939 0.4516; neighbours 1 O at 1.27 Å
O ×1 at 0.7051 0.0760 0.5262; neighbours 1 O at 1.21 Å
O ×1 at 0.5371 0.7042 0.5609; neighbours 1 O at 1.27 Å
O ×1 at 0.2598 0.1697 0.5888; neighbours 1 O at 1.26 Å
O ×1 at 0.1848 0.6799 0.3721; neighbours 1 O at 1.21 Å
O ×1 at 0.1945 0.8866 0.8324; neighbours 1 Br at 1.61 Å
O ×1 at 0.7050 0.6606 0.2598; neighbours 1 Br at 1.61 Å
O ×1 at 0.2254 0.3454 0.7525; neighbours 1 Br at 1.61 Å
O ×1 at 0.7699 0.0957 0.1563; neighbours 1 Br at 1.61 Å
O ×1 at 0.2112 0.9415 0.1052; neighbours 1 Br at 1.72 Å
O ×1 at 0.6124 0.0588 0.8443; neighbours 1 Br at 1.72 Å
Volume 384.1 Å³ per formula unit, formation energy -78 kcal/mol

---

### Ho2Br2O
Space group P-4m2 (No. 115), 5 atoms in the conventional cell
Cell: a = 3.695 Å, c = 8.352 Å
Ho ×2 at 0.0000 0.5000 0.6430; neighbours 2 O at 2.20 Å, 4 Br at 3.04 Å
Br ×2 at 0.0000 0.5000 0.1709; neighbours 4 Ho at 3.04 Å
O ×1 at 0.5000 0.5000 0.5000; neighbours 4 Ho at 2.20 Å
Volume 114.1 Å³ per formula unit, formation energy -288 kcal/mol